# Crystal structures (calculated, ±1.2 kcal/mol per atom)

Ti4Nb3Al9
Space group P4/mmm (No. 123), 16 atoms in the conventional cell
Cell: a = 5.638 Å, c = 8.149 Å
Ti ×1 at 0.0000 0.0000 0.0000
Ti ×1 at 0.5000 0.5000 0.0000
Ti ×2 at 0.5000 0.0000 0.5000
Nb ×1 at 0.5000 0.5000 0.5000
Nb ×2 at 0.5000 0.0000 0.0000
Al ×1 at 0.0000 0.0000 0.5000
Al ×8 at 0.7495 0.7495 0.2501
Volume 259.0 Å³ per formula unit, formation energy -132 kcal/mol

Pb6Bi10O21
Space group P-1 (No. 2), 37 atoms in the conventional cell
Cell: a = 7.134 Å, b = 7.444 Å, c = 14.043 Å, α = 80.80 °, β = 82.90 °, γ = 61.47 °
Bi ×2 at 0.7178 0.9349 0.8115
Bi ×2 at 0.7192 0.7623 0.5473
Bi ×2 at 0.2910 0.7723 0.9741
Bi ×2 at 0.8089 0.6851 0.0713
Bi ×2 at 0.7682 0.4838 0.3238
Pb ×2 at 0.7522 0.9811 0.2907
Pb ×2 at 0.7169 0.4725 0.7931
Pb ×2 at 0.2345 0.7846 0.4414
O ×2 at 0.7258 0.9641 0.9747
O ×2 at 0.5918 0.9205 0.6753
O ×2 at 0.9901 0.5995 0.7868
O ×2 at 0.5994 0.7374 0.8791
O ×2 at 0.3352 0.9499 0.5297
O ×2 at 0.8563 0.6782 0.3754
O ×2 at 0.6361 0.8272 0.1924
O ×2 at 0.9414 0.2466 0.8974
O ×2 at 0.0297 0.7552 0.5730
O ×2 at 0.4998 0.4030 0.9179
O ×1 at 0.5000 0.5000 0.5000
Volume 645.8 Å³ per formula unit, formation energy -995 kcal/mol

Tb2F15
Space group C2/c (No. 15), 68 atoms in the conventional cell
Cell: a = 11.567 Å, b = 12.041 Å, c = 8.147 Å, β = 114.76 °
Tb ×4 at 0.5000 0.7696 0.7500
Tb ×4 at 0.0000 0.8283 0.7500
F ×4 at 0.0000 0.5847 0.7500
F ×8 at 0.6820 0.5921 0.3971
F ×8 at 0.6527 0.1138 0.2634
F ×8 at 0.9608 0.7765 0.4860
F ×8 at 0.1363 0.8377 0.3710
F ×8 at 0.6312 0.8134 0.2946
F ×8 at 0.9139 0.9604 0.8373
F ×8 at 0.8970 0.6028 0.0463
Volume 257.6 Å³ per formula unit, formation energy -659 kcal/mol

Sc2Se3
Space group C2/c (No. 15), 20 atoms in the conventional cell
Cell: a = 6.660 Å, b = 11.397 Å, c = 6.572 Å, β = 109.57 °
Sc ×4 at 0.0000 0.0868 0.7500
Sc ×4 at 0.0000 0.2531 0.2500
Se ×8 at 0.7411 0.5853 0.5000
Se ×4 at 0.2500 0.7500 0.5000
Volume 117.5 Å³ per formula unit, formation energy -223 kcal/mol

Mg2CoIrO6
Space group P2_1/c (No. 14), 20 atoms in the conventional cell
Cell: a = 4.969 Å, b = 5.174 Å, c = 8.806 Å, β = 124.10 °
Mg ×4 at 0.7351 0.9375 0.7467
Co ×2 at 0.5000 0.5000 0.5000
Ir ×2 at 0.0000 0.5000 0.0000
O ×4 at 0.1228 0.4322 0.2540
O ×4 at 0.3893 0.1889 0.5658
O ×4 at 0.7442 0.1823 0.9293
Volume 93.7 Å³ per formula unit, formation energy -400 kcal/mol

Ti2N2O
Space group P1 (No. 1), 40 atoms in the conventional cell
Cell: a = 8.132 Å, b = 8.143 Å, c = 8.143 Å, α = 109.61 °, β = 109.37 °, γ = 109.38 °
Ti ×1 at 0.9575 0.2006 0.2455
Ti ×1 at 0.9897 0.0011 0.4906
Ti ×1 at 0.7164 0.7595 0.9617
Ti ×1 at 0.7808 0.2379 0.5404
Ti ×1 at 0.2434 0.5315 0.7854
Ti ×1 at 0.2567 0.0414 0.2896
Ti ×1 at 0.4853 0.9947 0.9890
Ti ×1 at 0.5117 0.5090 0.5030
Ti ×1 at 0.0059 0.5039 0.0046
Ti ×1 at 0.4554 0.7086 0.2544
Ti ×1 at 0.5555 0.2950 0.7586
Ti ×1 at 0.7467 0.4626 0.2056
Ti ×1 at 0.7410 0.9524 0.7065
Ti ×1 at 0.2057 0.7548 0.4618
Ti ×1 at 0.3015 0.2564 0.0405
Ti ×1 at 0.0405 0.7922 0.7464
N ×1 at 0.0505 0.2761 0.5425
N ×1 at 0.2233 0.4481 0.9860
N ×1 at 0.5365 0.2615 0.4880
N ×1 at 0.7671 0.2275 0.7759
N ×1 at 0.7391 0.0127 0.9648
N ×1 at 0.7238 0.9597 0.4465
N ×1 at 0.7746 0.7214 0.7340
N ×1 at 0.4868 0.2211 0.9468
N ×1 at 0.2655 0.9936 0.0411
N ×1 at 0.2328 0.7746 0.2269
N ×1 at 0.4601 0.7343 0.5113
N ×1 at 0.7737 0.5485 0.0120
N ×1 at 0.2759 0.7632 0.7266
N ×1 at 0.9612 0.9512 0.2271
N ×1 at 0.9533 0.7257 0.4616
N ×1 at 0.5479 0.5056 0.2753
O ×1 at 0.4522 0.4951 0.7288
O ×1 at 0.7320 0.2393 0.2755
O ×1 at 0.0384 0.0458 0.7732
O ×1 at 0.2218 0.2770 0.2670
O ×1 at 0.5096 0.7733 0.0483
O ×1 at 0.9940 0.5445 0.7709
O ×1 at 0.2754 0.0402 0.5526
O ×1 at 0.0105 0.4587 0.2335
Volume 51.9 Å³ per formula unit, formation energy -225 kcal/mol